Crystal structures (calculated, from a machine-learned potential, ±0.7 kcal/mol per atom)

KEuZr4O12
Space group Cm (No. 8), 36 atoms in the conventional cell
Cell: a = 7.977 Å, b = 8.373 Å, c = 8.088 Å, β = 92.75 °
K ×2 at 0.5075 0.5000 0.0191
Eu ×2 at 0.9986 0.5000 0.4853
Zr ×4 at 0.2609 0.2687 0.2472
Zr ×4 at 0.2412 0.2641 0.7509
O ×4 at 0.0134 0.7406 0.2966
O ×4 at 0.9860 0.2826 0.6899
O ×2 at 0.2459 0.5000 0.3091
O ×2 at 0.7701 0.5000 0.2428
O ×2 at 0.7051 0.5000 0.7790
O ×2 at 0.2408 0.5000 0.6929
O ×4 at 0.2594 0.2648 0.9985
O ×4 at 0.7630 0.6797 0.5026
Volume 269.8 Å³ per formula unit, formation energy -1151 kcal/mol

---

KEuPS4
Space group Pnma (No. 62), 28 atoms in the conventional cell
Cell: a = 16.702 Å, b = 6.568 Å, c = 6.486 Å
K ×4 at 0.2877 0.2500 0.9753
Eu ×4 at 0.4777 0.7500 0.2914
P ×4 at 0.4019 0.7500 0.7786
S ×4 at 0.3322 0.7500 0.0335
S ×8 at 0.3784 0.5022 0.6000
S ×4 at 0.5221 0.7500 0.8430
Volume 177.9 Å³ per formula unit, formation energy -221 kcal/mol

* * *

Crystal structures (±3 kJ/mol per atom)

K4EuP2S8
Space group Ibam (No. 72), 60 atoms in the conventional cell
Cell: a = 8.729 Å, b = 18.053 Å, c = 9.665 Å
K ×8 at 0.3759 0.9178 0.5000
K ×8 at 0.5000 0.7446 0.2500
Eu ×4 at 0.0000 0.0000 0.7500
P ×8 at 0.7058 0.6290 0.0000
S ×8 at 0.9756 0.8940 0.0000
S ×16 at 0.2004 0.5807 0.6702
S ×8 at 0.2462 0.7606 0.0000
Volume 380.8 Å³ per formula unit, formation energy -1849 kJ/mol

KEuPSe4
Space group P2_1/m (No. 11), 14 atoms in the conventional cell
Cell: a = 6.837 Å, b = 6.891 Å, c = 8.941 Å, β = 107.54 °
K ×2 at 0.2271 0.2500 0.4314
Eu ×2 at 0.2700 0.2500 0.9512
P ×2 at 0.7010 0.2500 0.8037
Se ×2 at 0.9000 0.2500 0.6527
Se ×2 at 0.1276 0.7500 0.9444
Se ×4 at 0.4960 0.9975 0.7563
Volume 200.8 Å³ per formula unit, formation energy -784 kJ/mol

KEuS2
Space group R-3m (No. 166), 12 atoms in the conventional cell
Cell: a = 4.086 Å, c = 21.753 Å
K ×3 at 0.3333 0.6667 0.1667
Eu ×3 at 0.6667 0.3333 0.3333
S ×6 at 0.6667 0.3333 0.0686
Volume 104.8 Å³ per formula unit, formation energy -737 kJ/mol
Same arrangement of atoms: TlSmS2, TlNdS2, TlYbS2, NaVSe2

KEuSiS4
Space group P2_1 (No. 4), 14 atoms in the conventional cell
Cell: a = 6.424 Å, b = 6.566 Å, c = 8.516 Å, β = 107.63 °
K ×2 at 0.2725 0.3083 0.5655
Eu ×2 at 0.7692 0.7874 0.9484
Si ×2 at 0.7822 0.3224 0.1805
S ×2 at 0.4129 0.8693 0.0668
S ×2 at 0.5867 0.3229 0.3370
S ×2 at 0.9806 0.0572 0.7730
S ×2 at 0.0219 0.5569 0.7902
Volume 171.2 Å³ per formula unit, formation energy -1027 kJ/mol